## MgTa2Te4Br10O polymorphs (calculated, ±3 kcal/mol)

1) P1, 552.4 Å³ per formula unit, energy above the lowest 3.3 kcal/mol; a = 6.819 Å, b = 9.087 Å, c = 9.442 Å, α = 78.5 °, β = 83.6 °, γ = 74.9 °
   Mg: 3 Br at 2.52–2.58 Å, 3 Te at 2.97–3.03 Å
   Ta: 1 O at 1.82–1.98 Å, 5 Br at 2.41–2.77 Å
   Te: 2 Te at 2.75–2.81 Å, 0 to 1 Mg at 2.97–3.03 Å
   Br: 0 to 1 Mg at 2.52–2.58 Å, 1 Ta at 2.41–2.77 Å
   O: 2 Ta at 1.82–1.98 Å
2) P-1, 546.0 Å³ per formula unit, energy above the lowest 0.0 kcal/mol; a = 6.729 Å, b = 9.322 Å, c = 9.372 Å, α = 70.7 °, β = 81.2 °, γ = 82.1 °
   Mg: 6 Br at 2.61–2.67 Å
   Ta: 1 O at 1.87 Å, 5 Br at 2.43–2.71 Å
   Te: 2 Te at 2.73–2.75 Å
   Br: 0 to 1 Mg at 2.61–2.67 Å, 1 Ta at 2.43–2.71 Å
   O: 2 Ta at 1.87 Å
3) P1, 552.6 Å³ per formula unit, energy above the lowest 14.9 kcal/mol; a = 6.992 Å, b = 8.932 Å, c = 9.284 Å, α = 82.7 °, β = 86.8 °, γ = 74.0 °
   Mg: 4 Br at 2.56–2.72 Å, 2 Te at 2.96–3.07 Å
   Ta: 1 O at 1.78–2.06 Å, 5 Br at 2.43–2.71 Å
   Te: 2 Te at 2.76–2.80 Å, 0 to 1 Mg at 2.96–3.07 Å
   Br: 0 to 1 Mg at 2.56–2.72 Å, 1 Ta at 2.43–2.71 Å
   O: 2 Ta at 1.78–2.06 Å


## Lowest-energy products of mixtures of solids, 0 K

TaBr5 + Tc: no products of lower energy found
SrCl2 + Dy: no products of lower energy found


## Bond lengths by coordination number

bond: Ta(III)–Br
neighbours: 6
average length, median (Å): 2.61
average length, middle 80% (Å): 2.60–2.62
crystals: 12
example: Cs2KTaBr6


## Lowest-energy products of mixtures of solids, 0 K

TaBr5 + W: no products of lower energy found
TbF3 + CrF3: no products of lower energy found
EuS + Pr2S3 = Pr2EuS4   -10 ± 15 kJ/mol
PbO2 + Ce = Pb + CeO2   -832 ± 8 kJ/mol


3 TaBr5 + 5 Tb ⟶ 3 Ta + 5 TbBr3
Formation energies (eV): TaBr5 -6.0115; Tb 0.0000; Ta 0.0000; TbBr3 -8.1023.
ΔE = 3×(0.0000) + 5×(-8.1023) − 3×(-6.0115) − 5×(0.0000) ≈ -22.48 ± 0.5 eV

3 FeCl3 + Rh ⟶ 3 FeCl2 + RhCl3
Formation energies (eV): FeCl3 -4.24; Rh 0.00; FeCl2 -3.58; RhCl3 -3.20.
ΔE = 3×(-3.58) + 1×(-3.20) − 3×(-4.24) − 1×(0.00) = -1.22 ± 0.3 eV

2 GeTe + W ⟶ 2 Ge + WTe2
Formation energies (eV): GeTe -0.132; W 0.000; Ge 0.000; WTe2 -0.467.
ΔE = 2×(0.000) + 1×(-0.467) − 2×(-0.132) − 1×(0.000) ≈ -0.20 ± 0.19 eV

3 PdSe + 2 La ⟶ 3 Pd + La2Se3
Formation energies (eV): PdSe -0.776; La 0.000; Pd 0.000; La2Se3 -11.515.
ΔE = 3×(0.000) + 1×(-11.515) − 3×(-0.776) − 2×(0.000) ≈ -9.19 ± 0.3 eV

CdTe + UTe3: no products of lower energy found

TiCl4 + MoCl4: no products of lower energy found

CCl3 + 3 PtCl2 ⟶ C + 3 PtCl3
Formation energies (eV): CCl3 -1.145; PtCl2 -1.373; C 0.000; PtCl3 -1.979.
ΔE = 1×(0.000) + 3×(-1.979) − 1×(-1.145) − 3×(-1.373) ≈ -0.67 ± 0.3 eV

PCl3 + MgCl2: no products of lower energy found


## Crystal structure (±5 kJ/mol per atom)

### AlH6C2TeBr3
Space group Pbcm (No. 57), 52 atoms in the conventional cell
Cell: a = 6.527 Å, b = 13.294 Å, c = 10.552 Å
Al ×4; neighbours 3 Br at 2.28 Å
Te ×4; neighbours 2 C at 2.13 Å
H ×8; neighbours 1 C at 1.09 Å
H ×8; neighbours 1 C at 1.09 Å
H ×8; neighbours 1 C at 1.09 Å
C ×8; neighbours 3 H at 1.09 Å, 1 Te at 2.13 Å
Br ×4; neighbours 1 Al at 2.29 Å
Br ×8; neighbours 1 Al at 2.28 Å
Volume 228.9 Å³ per formula unit, formation energy -619 kJ/mol


## Bi4Te2Br2O9 polymorphs (±11 kJ/mol)

A) Pm, 282.5 Å³ per formula unit, energy above the lowest 0.0 kJ/mol; a = 5.559 Å, b = 5.493 Å, c = 9.253 Å, β = 91.1 °
   Bi: 4 to 10 O at 2.21–2.90 Å, 0 to 4 Br at 3.22–3.46 Å
   Te: 4 to 5 O at 1.87–2.38 Å
   Br: 4 Bi at 3.22–3.46 Å
   O: 2 to 4 Bi at 2.21–2.90 Å, 0 to 2 Te at 1.87–2.38 Å

B) P1, 320.9 Å³ per formula unit, energy above the lowest 94.5 kJ/mol; a = 5.461 Å, b = 5.515 Å, c = 10.808 Å, α = 81.3 °, β = 86.8 °, γ = 87.1 °
   Bi: 4 to 6 O at 2.13–2.77 Å, 0 to 4 Br at 2.95–3.41 Å
   Te: 3 to 4 O at 1.82–2.18 Å
   Br: 4 Bi at 2.95–3.41 Å
   O: 0 to 2 Te at 1.82–2.18 Å, 0 to 4 Bi at 2.13–2.77 Å


## Crystal structure (±0.03 eV/atom)

FeTeBr7
Space group P1 (No. 1), 18 atoms in the conventional cell
Cell: a = 6.730 Å, b = 8.705 Å, c = 10.315 Å, α = 85.28 °, β = 77.44 °, γ = 82.64 °
Fe ×1 at 0.5018 0.1207 0.1161; neighbours 4 Br at 2.29–2.37 Å
Fe ×1 at 0.7639 0.5482 0.5611; neighbours 4 Br at 2.30–2.36 Å
Te ×1 at 0.9524 0.5069 0.0825; neighbours 4 Br at 2.47–3.10 Å
Te ×1 at 0.1914 0.9375 0.5436; neighbours 4 Br at 2.47–3.08 Å
Br ×1 at 0.8475 0.1727 0.0618; neighbours 1 Fe at 2.37 Å
Br ×1 at 0.2932 0.3348 0.2168; neighbours 1 Fe at 2.35 Å, 1 Te at 3.10 Å
Br ×1 at 0.4952 0.9067 0.2737; neighbours 1 Fe at 2.37 Å, 1 Te at 3.08 Å
Br ×1 at 0.4065 0.0476 0.9322; neighbours 1 Fe at 2.29 Å
Br ×1 at 0.0688 0.7523 0.1270; neighbours 1 Te at 2.48 Å
Br ×1 at 0.1905 0.4767 0.8651; neighbours 1 Te at 2.47 Å
Br ×1 at 0.6540 0.6287 0.9929; neighbours 1 Te at 2.47 Å
Br ×1 at 0.1084 0.6010 0.5044; neighbours 1 Fe at 2.36 Å
Br ×1 at 0.5541 0.7643 0.6603; neighbours 1 Fe at 2.36 Å
Br ×1 at 0.6626 0.4897 0.3675; neighbours 1 Fe at 2.36 Å
Br ×1 at 0.7286 0.3382 0.7108; neighbours 1 Fe at 2.30 Å
Br ×1 at 0.3271 0.1817 0.5688; neighbours 1 Te at 2.47 Å
Br ×1 at 0.9777 0.9260 0.7707; neighbours 1 Te at 2.47 Å
Br ×1 at 0.9165 0.0494 0.4272; neighbours 1 Te at 2.47 Å
Volume 292.0 Å³ per formula unit, formation energy -0.483 eV/atom


## Lowest-energy products of mixtures of solids, 0 K

3 TiBr4 + 4 Ho = 3 Ti + 4 HoBr3
Formation energies (kcal/mol): TiBr4 -145; Ho 0; Ti 0; HoBr3 -188.
ΔE = 3×(0) + 4×(-188) − 3×(-145) − 4×(0) = -317 ± 9 kcal/mol

ZrF4 + CeF3: no products of lower energy found

Pr2O3 + 9 Mg = 3 MgO + 2 Mg3Pr
Formation energies (kcal/mol): Pr2O3 -429.7; Mg 0.0; MgO -144.3; Mg3Pr -13.2.
ΔE = 3×(-144.3) + 2×(-13.2) − 1×(-429.7) − 9×(0.0) ≈ -30 ± 6 kcal/mol

As2S3 + 2 Al = 2 As + Al2S3
Formation energies (kcal/mol): As2S3 -21.1; Al 0.0; As 0.0; Al2S3 -152.5.
ΔE = 2×(0.0) + 1×(-152.5) − 1×(-21.1) − 2×(0.0) ≈ -131 ± 6 kcal/mol

NiBr2 + CuBr2: no products of lower energy found

CoF2 + CF4: no products of lower energy found


TiBr4 + 2 Ca -> Ti + 2 CaBr2
Formation energies (kJ/mol): TiBr4 -606; Ca 0; Ti 0; CaBr2 -672.
ΔE = 1×(0) + 2×(-672) − 1×(-606) − 2×(0) = -738 ± 13 kJ/mol

CoF2 + CeF3: no products of lower energy found

NbBr5 + LiBr: no products of lower energy found

In2O3 + Pb: no products of lower energy found